# Crystal structures (computed, ±0.03 eV/atom)

YSbO3
Space group Pna2_1 (No. 33), 20 atoms in the conventional cell
Cell: a = 5.549 Å, b = 5.348 Å, c = 9.680 Å
Y ×4; neighbours 6 O at 2.22–2.39 Å
Sb ×4; neighbours 4 O at 1.96–2.37 Å
O ×4; neighbours 1 Sb at 2.02 Å, 2 Y at 2.22–2.27 Å
O ×4; neighbours 2 Sb at 2.01–2.37 Å, 2 Y at 2.37–2.39 Å
O ×4; neighbours 1 Sb at 1.96 Å, 2 Y at 2.25–2.30 Å
Volume 71.8 Å³ per formula unit, formation energy -2.647 eV/atom

Y2Sb2O7
Space group P3_1 (No. 144), 66 atoms in the conventional cell
Cell: a = 7.418 Å, c = 18.357 Å
Y ×3; neighbours 8 O at 2.17–2.78 Å
Y ×3; neighbours 8 O at 2.18–3.10 Å
Y ×3; neighbours 7 O at 2.20–2.76 Å
Y ×3; neighbours 7 O at 2.19–2.46 Å
Sb ×3; neighbours 4 O at 2.02–2.39 Å
Sb ×3; neighbours 3 O at 1.97–2.09 Å
Sb ×3; neighbours 6 O at 1.92–2.03 Å
Sb ×3; neighbours 6 O at 1.93–2.03 Å
O ×3; neighbours 1 Sb at 2.07 Å, 3 Y at 2.19–2.39 Å
O ×3; neighbours 2 Sb at 1.99–2.39 Å, 2 Y at 2.31–2.35 Å
O ×3; neighbours 2 Sb at 2.03–2.09 Å, 2 Y at 2.34–2.76 Å
O ×3; neighbours 2 Sb at 1.99–2.01 Å, 1 Y at 2.60 Å
O ×3; neighbours 3 Y at 2.17–2.24 Å
O ×3; neighbours 1 Sb at 1.97 Å, 2 Y at 2.29–2.40 Å
O ×3; neighbours 1 Sb at 1.98 Å, 2 Y at 2.34–2.35 Å
O ×3; neighbours 1 Sb at 1.97 Å, 3 Y at 2.18–2.43 Å
O ×3; neighbours 2 Sb at 2.00–2.09 Å, 2 Y at 2.40–2.78 Å
O ×3; neighbours 1 Sb at 1.96 Å, 2 Y at 2.24–2.34 Å
O ×3; neighbours 2 Sb at 1.92 Å, 1 Y at 3.10 Å
O ×3; neighbours 1 Sb at 2.02 Å, 3 Y at 2.35–2.52 Å
O ×3; neighbours 1 Sb at 1.94 Å, 2 Y at 2.19–2.60 Å
O ×3; neighbours 2 Sb at 2.03–2.15 Å, 2 Y at 2.43–2.46 Å
Volume 145.8 Å³ per formula unit, formation energy -2.695 eV/atom

Yb4Sb2O
Space group I4/mmm (No. 139), 14 atoms in the conventional cell
Cell: a = 4.683 Å, c = 16.198 Å
Yb ×4; neighbours 2 O at 2.34 Å, 4 Sb at 3.24 Å
Yb ×4; neighbours 1 O at 2.69 Å, 5 Sb at 3.17–3.34 Å
Sb ×4; neighbours 9 Yb at 3.17–3.34 Å
O ×2; neighbours 6 Yb at 2.34–2.69 Å
Volume 177.6 Å³ per formula unit, formation energy -1.753 eV/atom
Same arrangement of atoms: Ca4Bi2O, Sr4As2O, Ca4As2O, Eu4As2O

Yb3Sb5O12
Space group Im-3m (No. 229), 80 atoms in the conventional cell
Cell: a = 10.616 Å
Yb ×12; neighbours 8 O at 2.35 Å
Sb ×12; neighbours 4 O at 2.04 Å
Sb ×8; neighbours 6 O at 2.30 Å
O ×48; neighbours 2 Sb at 2.04–2.30 Å, 2 Yb at 2.35 Å
Volume 299.1 Å³ per formula unit, formation energy -2.222 eV/atom

---

# Crystal structures (±3 kJ/mol per atom)

Zn7Sb2O12
Space group P-1 (No. 2), 42 atoms in the conventional cell
Cell: a = 6.136 Å, b = 8.558 Å, c = 10.365 Å, α = 113.52 °, β = 106.14 °, γ = 92.04 °
Zn ×2 at 0.8801 0.7999 0.8219; neighbours 4 O at 1.92–2.14 Å
Zn ×2 at 0.5562 0.4600 0.1654; neighbours 4 O at 1.94–2.09 Å
Zn ×2 at 0.2212 0.1391 0.4956; neighbours 4 O at 1.91–2.05 Å
Zn ×2 at 0.6692 0.1737 0.3294; neighbours 6 O at 1.99–2.30 Å
Zn ×2 at 0.8212 0.3200 0.6499; neighbours 6 O at 1.97–2.29 Å
Zn ×1 at 0.5000 0.0000 0.0000; neighbours 6 O at 1.99–2.18 Å
Zn ×2 at 0.6533 0.1517 0.8207; neighbours 6 O at 1.96–2.29 Å
Zn ×1 at 0.0000 0.5000 0.5000; neighbours 6 O at 2.01–2.16 Å
Sb ×1 at 0.0000 0.5000 0.0000; neighbours 6 O at 1.94–2.01 Å
Sb ×2 at 0.1666 0.1609 0.8290; neighbours 6 O at 1.94–2.08 Å
Sb ×1 at 0.5000 0.5000 0.5000; neighbours 6 O at 1.98 Å
O ×2 at 0.4701 0.2445 0.9819; neighbours 1 Sb at 1.96 Å, 3 Zn at 1.97–2.18 Å
O ×2 at 0.1427 0.9034 0.3163; neighbours 1 Sb at 1.96 Å, 3 Zn at 2.05–2.08 Å
O ×2 at 0.8063 0.5700 0.6539; neighbours 3 Zn at 1.97–2.16 Å, 1 Sb at 1.98 Å
O ×2 at 0.3208 0.0987 0.6795; neighbours 1 Sb at 1.94 Å, 3 Zn at 2.01–2.30 Å
O ×2 at 0.9886 0.7376 0.0079; neighbours 2 Sb at 2.01–2.07 Å, 2 Zn at 2.14–2.29 Å
O ×2 at 0.6559 0.4263 0.3457; neighbours 3 Zn at 1.94–2.15 Å, 1 Sb at 1.99 Å
O ×2 at 0.6311 0.9292 0.8338; neighbours 4 Zn at 1.92–2.00 Å
O ×2 at 0.2931 0.5930 0.1585; neighbours 1 Sb at 1.94 Å, 3 Zn at 2.01–2.15 Å
O ×2 at 0.9666 0.2617 0.4934; neighbours 4 Zn at 1.91–2.01 Å
O ×2 at 0.1612 0.9382 0.8377; neighbours 1 Sb at 1.94 Å, 3 Zn at 1.99–2.18 Å
O ×2 at 0.8423 0.5895 0.1555; neighbours 2 Sb at 2.01–2.08 Å, 2 Zn at 2.09–2.29 Å
O ×2 at 0.4995 0.2667 0.4975; neighbours 3 Zn at 1.99–2.17 Å, 1 Sb at 1.99 Å
Volume 236.4 Å³ per formula unit, formation energy −3597 kJ/mol

ZnSb4O8
Space group Cm (No. 8), 26 atoms in the conventional cell
Cell: a = 13.556 Å, b = 3.109 Å, c = 11.244 Å, β = 121.38 °
Zn ×2 at 0.3883 0.0000 0.8295; neighbours 1 O at 2.10 Å
Sb ×2 at 0.8062 0.0000 0.4276; neighbours 6 O at 1.99–2.06 Å
Sb ×2 at 0.1428 0.5000 0.8426; neighbours 4 O at 2.09–2.22 Å
Sb ×2 at 0.8551 0.5000 0.1569; neighbours 6 O at 1.97–2.10 Å
Sb ×2 at 0.1092 0.0000 0.4653; neighbours 5 O at 2.16–2.18 Å
O ×2 at 0.0160 0.5000 0.3142; neighbours 3 Sb at 1.97–2.16 Å
O ×2 at 0.8225 0.0000 0.2568; neighbours 3 Sb at 2.04–2.10 Å
O ×2 at 0.2211 0.0000 0.7966; neighbours 2 Sb at 2.09 Å, 1 Zn at 2.10 Å
O ×2 at 0.9121 0.5000 0.5113; neighbours 2 Sb at 1.99 Å
O ×2 at 0.6899 0.5000 0.3432; neighbours 3 Sb at 2.06–2.16 Å
O ×2 at 0.6920 0.5000 0.0054; neighbours 3 Sb at 1.97–2.22 Å
O ×2 at 0.2409 0.5000 0.5507; neighbours 3 Sb at 1.99–2.18 Å
O ×2 at 0.8808 0.0000 0.0692; neighbours 2 Sb at 1.97 Å
Volume 202.3 Å³ per formula unit, formation energy −1466 kJ/mol

ZnSbO3
Space group P2_1 (No. 4), 20 atoms in the conventional cell
Cell: a = 5.335 Å, b = 7.762 Å, c = 5.561 Å, β = 91.55 °
Zn ×2 at 0.4995 0.2243 0.4790; neighbours 6 O at 2.03–2.31 Å
Zn ×2 at 0.9952 0.2115 0.0030; neighbours 5 O at 1.97–2.25 Å
Sb ×2 at 0.5077 0.4835 0.9458; neighbours 5 O at 1.97–2.38 Å
Sb ×2 at 0.0101 0.5001 0.4522; neighbours 6 O at 1.94–2.23 Å
O ×2 at 0.2901 0.6029 0.2483; neighbours 2 Sb at 2.06–2.27 Å, 2 Zn at 2.09–2.21 Å
O ×2 at 0.1114 0.9474 0.8800; neighbours 2 Sb at 1.98–2.25 Å, 2 Zn at 2.03–2.25 Å
O ×2 at 0.1958 0.6024 0.7223; neighbours 2 Sb at 1.95–2.25 Å, 2 Zn at 2.04–2.21 Å
O ×2 at 0.8647 0.7678 0.4152; neighbours 2 Sb at 2.05–2.23 Å, 1 Zn at 2.07 Å
O ×2 at 0.3268 0.9519 0.4450; neighbours 2 Sb at 1.94–2.38 Å, 2 Zn at 2.03–2.31 Å
O ×2 at 0.3442 0.2082 0.1307; neighbours 1 Sb at 1.97 Å, 2 Zn at 1.97–2.09 Å
Volume 57.5 Å³ per formula unit, formation energy −742 kJ/mol

Zn2Sb2O5
Space group Pmn2_1 (No. 31), 18 atoms in the conventional cell
Cell: a = 3.198 Å, b = 9.453 Å, c = 8.515 Å
Zn ×2 at 0.0000 0.2206 0.3286; neighbours 5 O at 2.06–2.10 Å
Zn ×2 at 0.5000 0.2469 0.6953; neighbours 4 O at 1.94–2.11 Å
Sb ×2 at 0.5000 0.4383 0.0439; neighbours 3 O at 1.92–2.04 Å
Sb ×2 at 0.0000 0.0501 0.9599; neighbours 4 O at 2.03–2.17 Å
O ×2 at 0.0000 0.8207 0.9799; neighbours 3 Zn at 1.94–2.09 Å, 1 Sb at 2.17 Å
O ×2 at 0.0000 0.7119 0.6952; neighbours 1 Sb at 1.92 Å, 2 Zn at 2.06 Å
O ×2 at 0.0000 0.2345 0.8272; neighbours 2 Zn at 1.96 Å, 1 Sb at 2.08 Å
O ×2 at 0.5000 0.4662 0.6470; neighbours 2 Sb at 2.04 Å, 1 Zn at 2.11 Å
O ×2 at 0.0000 0.9988 0.3230; neighbours 2 Sb at 2.03 Å, 1 Zn at 2.10 Å
Volume 128.7 Å³ per formula unit, formation energy −1295 kJ/mol

ZnSb4O9
Space group C2/m (No. 12), 56 atoms in the conventional cell
Cell: a = 22.104 Å, b = 3.779 Å, c = 9.186 Å, β = 91.79 °
Zn ×4 at 0.3473 0.5000 0.8367; neighbours 5 O at 1.93–2.20 Å
Sb ×4 at 0.5193 0.0000 0.6596; neighbours 6 O at 1.90–2.04 Å
Sb ×4 at 0.1618 0.5000 0.4610; neighbours 4 O at 2.01–2.30 Å
Sb ×4 at 0.4284 0.0000 0.0279; neighbours 6 O at 1.91–2.03 Å
Sb ×4 at 0.2797 0.5000 0.1516; neighbours 4 O at 1.95–2.27 Å
O ×4 at 0.5974 0.0000 0.7717; neighbours 2 Sb at 1.94–1.98 Å
O ×4 at 0.5767 0.5000 0.0030; neighbours 2 Sb at 1.91 Å, 1 Zn at 2.20 Å
O ×4 at 0.4863 0.5000 0.3277; neighbours 2 Sb at 1.90 Å
O ×4 at 0.2411 0.0000 0.0921; neighbours 1 Zn at 2.08 Å, 3 Sb at 2.14–2.27 Å
O ×4 at 0.1432 0.0000 0.3717; neighbours 1 Zn at 1.93 Å, 2 Sb at 2.10 Å
O ×4 at 0.2683 0.0000 0.6737; neighbours 2 Sb at 1.95–2.01 Å
O ×4 at 0.3553 0.0000 0.9075; neighbours 1 Sb at 1.93 Å, 2 Zn at 2.00 Å
O ×4 at 0.4424 0.0000 0.5345; neighbours 3 Sb at 2.00–2.30 Å
O ×4 at 0.4895 0.0000 0.8672; neighbours 3 Sb at 2.03 Å
Volume 191.7 Å³ per formula unit, formation energy −1951 kJ/mol

ZnSb2O4
Space group P1 (No. 1), 42 atoms in the conventional cell
Cell: a = 6.585 Å, b = 6.735 Å, c = 15.775 Å, α = 93.33 °, β = 91.80 °, γ = 106.06 °
Zn ×1 at 0.5597 0.6964 0.9775; neighbours 4 O at 1.95–2.09 Å
Zn ×1 at 0.9783 0.4287 0.6167; neighbours 4 O at 1.98–2.09 Å
Zn ×1 at 0.4300 0.2500 0.6448; neighbours 4 O at 1.96–2.02 Å
Zn ×1 at 0.3845 0.4017 0.3335; neighbours 4 O at 1.90–2.06 Å
Zn ×1 at 0.0831 0.6364 0.9796; neighbours 5 O at 1.90–2.17 Å
Zn ×1 at 0.9354 0.5487 0.3953; neighbours 4 O at 1.97–2.12 Å
Sb ×1 at 0.7031 0.2400 0.9160; neighbours 4 O at 1.98–2.13 Å
Sb ×1 at 0.2185 0.3613 0.8222; neighbours 4 O at 1.96–2.21 Å
Sb ×1 at 0.9587 0.8858 0.5717; neighbours 4 O at 1.95–2.39 Å
Sb ×1 at 0.2368 0.8448 0.7734; neighbours 3 O at 1.93–2.05 Å
Sb ×1 at 0.5855 0.1595 0.4710; neighbours 3 O at 1.95–1.98 Å
Sb ×1 at 0.9347 0.0295 0.3378; neighbours 3 O at 1.90–2.02 Å
Sb ×1 at 0.7065 0.6961 0.7658; neighbours 3 O at 1.93–2.03 Å
Sb ×1 at 0.2921 0.7300 0.1785; neighbours 3 O at 1.92–1.99 Å
Sb ×1 at 0.3771 0.6123 0.5109; neighbours 4 O at 1.94–2.24 Å
Sb ×1 at 0.7501 0.5993 0.1892; neighbours 3 O at 1.89–2.00 Å
Sb ×1 at 0.7568 0.1123 0.1222; neighbours 3 O at 1.94–2.01 Å
Sb ×1 at 0.2198 0.1809 0.0298; neighbours 3 O at 1.90–2.03 Å
O ×1 at 0.3155 0.6327 0.8858; neighbours 1 Sb at 1.96 Å, 2 Zn at 2.06–2.17 Å
O ×1 at 0.1077 0.5486 0.7340; neighbours 2 Sb at 1.99–2.17 Å, 1 Zn at 2.04 Å
O ×1 at 0.7581 0.5409 0.9442; neighbours 2 Zn at 1.95–2.10 Å, 1 Sb at 1.98 Å
O ×1 at 0.6210 0.0156 0.0058; neighbours 2 Sb at 2.01–2.10 Å, 1 Zn at 2.09 Å
O ×1 at 0.6916 0.2412 0.5904; neighbours 2 Zn at 1.96 Å, 1 Sb at 1.98 Å
O ×1 at 0.4896 0.4150 0.7578; neighbours 1 Zn at 2.01 Å, 2 Sb at 2.03 Å
O ×1 at 0.5724 0.4346 0.4433; neighbours 2 Sb at 1.95–2.24 Å, 1 Zn at 2.06 Å
O ×1 at 0.5198 0.8624 0.7384; neighbours 2 Sb at 1.93 Å
O ×1 at 0.3845 0.2455 0.9243; neighbours 3 Sb at 2.02–2.21 Å
O ×1 at 0.2465 0.3582 0.5706; neighbours 2 Zn at 1.96–2.09 Å, 1 Sb at 1.99 Å
O ×1 at 0.0712 0.6550 0.5398; neighbours 2 Sb at 1.95–2.17 Å, 1 Zn at 1.98 Å
O ×1 at 0.2049 0.9869 0.6642; neighbours 1 Zn at 2.02 Å, 2 Sb at 2.05–2.08 Å
O ×1 at 0.2350 0.1179 0.3371; neighbours 1 Zn at 1.90 Å, 1 Sb at 1.90 Å
O ×1 at 0.8698 0.2338 0.4246; neighbours 2 Sb at 1.98–2.02 Å, 1 Zn at 2.12 Å
O ×1 at 0.8947 0.8250 0.4211; neighbours 2 Sb at 1.93–2.39 Å, 1 Zn at 1.97 Å
O ×1 at 0.3404 0.6388 0.0643; neighbours 1 Sb at 1.93 Å, 2 Zn at 2.00–2.12 Å
O ×1 at 0.7826 0.6749 0.6485; neighbours 2 Sb at 1.94–2.05 Å
O ×1 at 0.5122 0.9875 0.1861; neighbours 2 Sb at 1.92–1.94 Å
O ×1 at 0.4586 0.5597 0.2315; neighbours 1 Zn at 1.98 Å, 2 Sb at 1.99 Å
O ×1 at 0.2431 0.5750 0.3974; neighbours 2 Zn at 1.94–1.98 Å, 1 Sb at 1.94 Å
O ×1 at 0.0526 0.9080 0.9962; neighbours 1 Sb at 1.90 Å, 1 Zn at 1.90 Å
O ×1 at 0.0092 0.3160 0.9781; neighbours 2 Sb at 2.03–2.13 Å, 1 Zn at 2.08 Å
O ×1 at 0.8335 0.4500 0.2749; neighbours 1 Sb at 1.89 Å, 1 Zn at 2.01 Å
O ×1 at 0.6749 0.3630 0.1056; neighbours 2 Sb at 1.94 Å
Volume 111.7 Å³ per formula unit, formation energy −985 kJ/mol